# Median bond lengths in relaxed crystals (computed)

bond  neighbours  average length, median (Å)  average length, middle 80% (Å)  crystals  example
Ni–O  4           1.94                        1.83–2.01                       310       KNiBr3O6
Pd–O  4           2.01                        1.99–2.04                       143       Ba2PdO2F2
Pt–O  4           2.00                        1.97–2.05                       60        CaPt2O4

* * *

bond      neighbours  average length, median (Å)  average length, middle 80% (Å)  crystals  example
Ni(II)–O  4           1.96                        1.89–2.01                       96        Li2NiSiO4
Pd(II)–O  4           2.02                        2.00–2.05                       43        SrPdP2O7
Pt(II)–O  4           2.04                        2.00–2.06                       13        BaLa2PtO5

* * *

bond: Ni–S, Pd–S, Pt–S
neighbours: 4, 4, 4
average length, median (Å): 2.22, 2.34, 2.33
average length, middle 80% (Å): 2.18–2.28, 2.32–2.36, 2.31–2.35
crystals: 60, 44, 20
example: NiCr4FeS8, Rb2Pd4U6S17, PtH48C32N6S4O8

* * *

- Ni(II)–S: neighbours 4, average length, median 2.21 Å, average length, middle 80% 2.20–2.23 Å, crystals 5, example Cs2Ni3S4
- Pd(II)–S: neighbours 4, average length, median 2.35 Å, average length, middle 80% 2.33–2.37 Å, crystals 8, example K2Pd3S4
- Pt(II)–S: neighbours 4, average length, median 2.35 Å, average length, middle 80% 2.31–2.37 Å, crystals 9, example Cs2Pt3S4